Crystal structures (computed, ±1.2 kcal/mol per atom)

K2SrCl4
Space group Cc (No. 9), 28 atoms in the conventional cell
Cell: a = 9.194 Å, b = 12.727 Å, c = 7.827 Å, β = 125.71 °
K ×4 at 0.4470 0.8061 0.3909; neighbours 8 Cl at 3.02–3.35 Å
K ×4 at 0.8075 0.0561 0.6137; neighbours 8 Cl at 3.02–3.34 Å
Sr ×4 at 0.2516 0.8752 0.7519; neighbours 8 Cl at 2.93–3.24 Å
Cl ×4 at 0.4872 0.9989 0.1352; neighbours 2 Sr at 2.93–3.23 Å, 4 K at 3.02–3.32 Å
Cl ×4 at 0.3322 0.3161 0.5003; neighbours 2 Sr at 2.93–3.23 Å, 4 K at 3.02–3.32 Å
Cl ×4 at 0.0833 0.9339 0.0027; neighbours 2 Sr at 2.93–3.22 Å, 4 K at 3.02–3.35 Å
Cl ×4 at 0.6057 0.2509 0.3696; neighbours 2 Sr at 2.93–3.24 Å, 4 K at 3.02–3.34 Å
Volume 185.9 Å³ per formula unit, formation energy -407 kcal/mol

Li4V3P8O29
Space group P1 (No. 1), 88 atoms in the conventional cell
Cell: a = 9.499 Å, b = 9.548 Å, c = 14.226 Å, α = 90.12 °, β = 90.83 °, γ = 119.78 °
Li: neighbours 3 to 5 O at 1.82–2.41 Å
V: neighbours 6 O at 1.77–2.02 Å
P: neighbours 4 O at 1.45–1.61 Å
O: neighbours 1 to 2 P at 1.45–1.61 Å, 0 to 2 Li at 1.82–2.41 Å, 0 to 1 V at 1.77–2.02 Å
Volume 559.8 Å³ per formula unit, formation energy -2453 kcal/mol

KEuHf2O6
Space group R3 (No. 146), 30 atoms in the conventional cell
Cell: a = 5.710 Å, c = 14.313 Å
K ×3 at 0.3333 0.6667 0.1615; neighbours 12 O at 2.60–3.13 Å
Eu ×3 at 0.6667 0.3333 0.3038; neighbours 6 O at 2.33–2.41 Å
Hf ×3 at 0.0000 0.0000 0.2491; neighbours 6 O at 2.03–2.15 Å
Hf ×3 at 0.6667 0.3333 0.0796; neighbours 6 O at 2.06–2.11 Å
O ×9 at 0.0015 0.3998 0.0037; neighbours 2 Hf at 2.06–2.15 Å, 1 Eu at 2.33 Å, 2 K at 2.85–3.06 Å
O ×9 at 0.3502 0.2212 0.1769; neighbours 2 Hf at 2.03–2.11 Å, 1 Eu at 2.41 Å, 2 K at 2.60–3.13 Å
Volume 134.7 Å³ per formula unit, formation energy -797 kcal/mol

Li24Mn5Cr7O36
Space group P1 (No. 1), 72 atoms in the conventional cell
Cell: a = 4.921 Å, b = 9.538 Å, c = 12.977 Å, α = 96.85 °, β = 100.37 °, γ = 95.00 °
Li: neighbours 6 O at 1.99–2.22 Å
Mn: neighbours 6 O at 1.87–1.93 Å
Cr: neighbours 6 O at 1.83–1.98 Å
O: neighbours 0 to 2 Cr at 1.83–1.98 Å, 0 to 2 Mn at 1.87–1.93 Å, 4 Li at 1.99–2.22 Å
Volume 591.2 Å³ per formula unit, formation energy -3691 kcal/mol

Ca2MgAl
Space group Amm2 (No. 38), 8 atoms in the conventional cell
Cell: a = 3.833 Å, b = 7.624 Å, c = 7.616 Å
Ca ×4 at 0.0000 0.2514 0.8757; neighbours 4 Mg at 3.30 Å, 4 Al at 3.30 Å, 6 Ca at 3.79–3.83 Å
Mg ×2 at 0.5000 0.5000 0.6229; neighbours 8 Ca at 3.30 Å
Al ×2 at 0.5000 0.0000 0.6275; neighbours 8 Ca at 3.30 Å
Volume 111.3 Å³ per formula unit, formation energy -12 kcal/mol

Na3AlH10C6O17
Space group C2/c (No. 15), 296 atoms in the conventional cell
Cell: a = 17.075 Å, b = 12.305 Å, c = 15.092 Å, β = 100.05 °
Na ×4 at 0.0000 0.4981 0.2500; neighbours 8 O at 2.40–2.88 Å
Na ×4 at 0.0000 0.2255 0.2500; neighbours 8 O at 2.38–3.02 Å
Na ×8 at 0.9585 0.8866 0.5010; neighbours 6 O at 2.36–2.47 Å
Na ×8 at 0.8783 0.6302 0.4846; neighbours 6 O at 2.21–2.67 Å
Al ×8 at 0.3097 0.3631 0.2691; neighbours 6 O at 1.87–1.91 Å
H ×8 at 0.9579 0.3118 0.4477; neighbours 1 O at 0.97 Å
H ×8 at 0.9678 0.3128 0.5526; neighbours 1 O at 0.97 Å
H ×8 at 0.9056 0.1017 0.5881; neighbours 1 O at 0.97 Å
H ×8 at 0.3699 0.5908 0.4882; neighbours 1 O at 0.97 Å
H ×8 at 0.8327 0.8275 0.5772; neighbours 1 O at 0.97 Å
H ×8 at 0.2929 0.3448 0.4782; neighbours 1 O at 0.97 Å
H ×8 at 0.2295 0.5574 0.4990; neighbours 1 O at 0.96 Å
H ×8 at 0.2417 0.5086 0.5948; neighbours 1 O at 0.97 Å
H ×8 at 0.2789 0.6914 0.3753; neighbours 1 O at 0.97 Å
H ×8 at 0.2600 0.5657 0.3689; neighbours 1 O at 0.97 Å
C ×8 at 0.1636 0.3845 0.3124; neighbours 2 O at 1.22–1.29 Å, 1 C at 1.54 Å
C ×8 at 0.1511 0.3403 0.2152; neighbours 2 O at 1.22–1.28 Å, 1 C at 1.54 Å
C ×8 at 0.8983 0.7115 0.2041; neighbours 2 O at 1.22–1.28 Å, 1 C at 1.55 Å
C ×8 at 0.8739 0.6645 0.2904; neighbours 2 O at 1.22–1.28 Å, 1 C at 1.55 Å
C ×8 at 0.3589 0.5630 0.2313; neighbours 2 O at 1.22–1.28 Å, 1 C at 1.54 Å
C ×8 at 0.4156 0.5252 0.3168; neighbours 2 O at 1.22–1.29 Å, 1 C at 1.54 Å
O ×8 at 0.2373 0.4032 0.3449; neighbours 1 C at 1.29 Å, 1 Al at 1.89 Å
O ×8 at 0.2167 0.3161 0.1895; neighbours 1 C at 1.28 Å, 1 Al at 1.91 Å
O ×8 at 0.1068 0.3968 0.3508; neighbours 1 C at 1.22 Å, 3 Na at 2.47–3.02 Å
O ×8 at 0.0837 0.3300 0.1723; neighbours 1 C at 1.22 Å, 2 Na at 2.38–2.88 Å
O ×8 at 0.8736 0.8093 0.1877; neighbours 1 C at 1.28 Å, 1 Al at 1.90 Å
O ×8 at 0.8317 0.7305 0.3284; neighbours 1 C at 1.28 Å, 1 Al at 1.87 Å, 1 Na at 2.66 Å
O ×8 at 0.9375 0.6567 0.1602; neighbours 1 C at 1.22 Å, 1 Na at 2.51 Å
O ×8 at 0.8951 0.5738 0.3180; neighbours 1 C at 1.22 Å, 2 Na at 2.40–2.67 Å
O ×8 at 0.3014 0.4967 0.2070; neighbours 1 C at 1.28 Å, 1 Al at 1.89 Å
O ×8 at 0.3960 0.4325 0.3455; neighbours 1 C at 1.29 Å, 1 Al at 1.91 Å, 1 Na at 2.47 Å
O ×8 at 0.8705 0.1488 0.1946; neighbours 1 C at 1.22 Å, 1 Na at 2.42 Å
O ×8 at 0.9713 0.0827 0.3502; neighbours 1 C at 1.22 Å, 2 Na at 2.38–2.42 Å
O ×8 at 0.9956 0.2986 0.5027; neighbours 2 H at 0.97 Å, 2 Na at 2.30–2.41 Å
O ×8 at 0.4145 0.5669 0.5332; neighbours 2 H at 0.97 Å, 2 Na at 2.38–2.42 Å
O ×8 at 0.8357 0.8067 0.5158; neighbours 2 H at 0.97 Å, 2 Na at 2.36 Å
O ×8 at 0.2136 0.4985 0.5340; neighbours 2 H at 0.96 Å, 1 Na at 2.21 Å
O ×8 at 0.2804 0.6239 0.4093; neighbours 2 H at 0.97 Å
Volume 390.3 Å³ per formula unit, formation energy -1285 kcal/mol

NiP3O9
Space group Pca2_1 (No. 29), 104 atoms in the conventional cell
Cell: a = 9.673 Å, b = 10.208 Å, c = 13.155 Å
Ni ×4 at 0.7539 0.0042 0.9996; neighbours 6 O at 1.87–2.05 Å
Ni ×4 at 0.7938 0.5038 0.2504; neighbours 6 O at 1.85–2.10 Å
P ×4 at 0.0604 0.4779 0.1018; neighbours 4 O at 1.47–1.61 Å
P ×4 at 0.2220 0.2532 0.1213; neighbours 4 O at 1.49–1.58 Å
P ×4 at 0.0227 0.0541 0.1447; neighbours 4 O at 1.47–1.60 Å
P ×4 at 0.5157 0.0576 0.3532; neighbours 4 O at 1.47–1.60 Å
P ×4 at 0.7085 0.2629 0.3794; neighbours 4 O at 1.49–1.58 Å
P ×4 at 0.0396 0.5117 0.3991; neighbours 4 O at 1.47–1.61 Å
O ×4 at 0.0146 0.5535 0.0017; neighbours 2 P at 1.59 Å
O ×4 at 0.3006 0.1597 0.0563; neighbours 1 P at 1.49 Å, 1 Ni at 1.89 Å
O ×4 at 0.1382 0.3535 0.0535; neighbours 2 P at 1.58–1.61 Å
O ×4 at 0.9048 0.0952 0.0817; neighbours 1 P at 1.47 Å, 1 Ni at 2.04 Å
O ×4 at 0.6282 0.0417 0.1040; neighbours 1 P at 1.51 Å, 1 Ni at 1.87 Å
O ×4 at 0.9402 0.4311 0.1591; neighbours 1 P at 1.47 Å, 1 Ni at 2.00 Å
O ×4 at 0.6668 0.4387 0.1546; neighbours 1 P at 1.51 Å, 1 Ni at 1.88 Å
O ×4 at 0.1056 0.1797 0.1834; neighbours 2 P at 1.58–1.60 Å
O ×4 at 0.3116 0.3285 0.1928; neighbours 1 P at 1.49 Å, 1 Ni at 1.88 Å
O ×4 at 0.9638 0.9981 0.2479; neighbours 2 P at 1.58 Å
O ×4 at 0.8009 0.3367 0.3090; neighbours 1 P at 1.49 Å, 1 Ni at 1.87 Å
O ×4 at 0.5935 0.1876 0.3171; neighbours 2 P at 1.58–1.60 Å
O ×4 at 0.1371 0.4249 0.3456; neighbours 1 P at 1.47 Å, 1 Ni at 2.10 Å
O ×4 at 0.4178 0.4308 0.3444; neighbours 1 P at 1.50 Å, 1 Ni at 1.85 Å
O ×4 at 0.1244 0.0349 0.3938; neighbours 1 P at 1.51 Å, 1 Ni at 1.87 Å
O ×4 at 0.3943 0.0904 0.4153; neighbours 1 P at 1.47 Å, 1 Ni at 2.05 Å
O ×4 at 0.1206 0.6365 0.4445; neighbours 2 P at 1.58–1.61 Å
O ×4 at 0.7872 0.1706 0.4455; neighbours 1 P at 1.49 Å, 1 Ni at 1.88 Å
Volume 162.4 Å³ per formula unit, formation energy -626 kcal/mol

Na5MgSiGe3P5O24
Space group P1 (No. 1), 117 atoms in the conventional cell
Cell: a = 8.464 Å, b = 8.493 Å, c = 21.218 Å, α = 89.91 °, β = 89.86 °, γ = 60.12 °
Na: neighbours 6 to 9 O at 2.20–3.04 Å
Mg: neighbours 6 O at 1.94–2.22 Å
Si: neighbours 4 O at 1.59–1.65 Å
Ge: neighbours 6 O at 1.77–2.04 Å
P: neighbours 4 O at 1.48–1.58 Å
O: neighbours 0 to 1 P at 1.48–1.58 Å, 0 to 1 Mg at 1.94–2.22 Å, 0 to 3 Na at 2.20–3.04 Å, 0 to 1 Ge at 1.77–2.04 Å, 0 to 1 Si at 1.59–1.65 Å
Volume 440.8 Å³ per formula unit, formation energy -2222 kcal/mol

Crystal structure (±3 kJ/mol per atom)

Mg6CdCuO8
Space group P4/mmm (No. 123), 16 atoms in the conventional cell
Cell: a = 4.308 Å, c = 8.435 Å
Mg ×1 at 0.5000 0.5000 0.5000; neighbours 6 O at 2.15 Å
Mg ×1 at 0.0000 0.0000 0.5000; neighbours 6 O at 1.98–2.15 Å
Mg ×4 at 0.5000 0.0000 0.2517; neighbours 6 O at 2.09–2.16 Å
Cd ×1 at 0.0000 0.0000 0.0000; neighbours 6 O at 2.15–2.24 Å
Cu ×1 at 0.5000 0.5000 0.0000; neighbours 6 O at 2.07–2.15 Å
O ×2 at 0.5000 0.5000 0.2456; neighbours 1 Cu at 2.07 Å, 5 Mg at 2.15 Å
O ×2 at 0.0000 0.0000 0.2658; neighbours 5 Mg at 1.98–2.16 Å, 1 Cd at 2.24 Å
O ×2 at 0.5000 0.0000 0.0000; neighbours 2 Mg at 2.12 Å, 2 Cu at 2.15 Å, 2 Cd at 2.15 Å
O ×2 at 0.5000 0.0000 0.5000; neighbours 6 Mg at 2.09–2.15 Å
Volume 156.6 Å³ per formula unit, formation energy -3892 kJ/mol
Same arrangement of atoms: Mg6ZnCoO8, Mg6CoNiO8, Mg6ZnHfO8, Mg6YVO8